Mixtures of solids and their lowest-energy products at 0 K (computed, from a machine-learned potential)

RhI3 + HoI3: no products of lower energy found

PuO2 + 2 Ca → Pu + 2 CaO
Formation energies (kJ/mol): PuO2 -1044; Ca 0; Pu 0; CaO -635.
ΔE = 1×(0) + 2×(-635) − 1×(-1044) − 2×(0) = -226 ± 10 kJ/mol

PuF4 + Tl → PuF3 + TlF
Formation energies (kJ/mol): PuF4 -1833; Tl 0; PuF3 -1587; TlF -326.
ΔE = 1×(-1587) + 1×(-326) − 1×(-1833) − 1×(0) = -80 ± 11 kJ/mol

AgCl + NbCl5: no products of lower energy found

GeS2 + In2S3: no products of lower energy found

Rh2S3 + Dy2S3: no products of lower energy found


2 RhI3 + 3 Ni = 2 Rh + 3 NiI2   −9 ± 5 kcal/mol
NaCl + MoCl4: no products of lower energy found
KBr + Ni: no products of lower energy found
MnS + 2 K = Mn + K2S   −34 ± 3 kcal/mol


Isostructural ZRhIn, Z = Pr, Sm, Dy, Ho and Tm, P-62m (No. 189) (±1.2 kcal/mol per atom)

- PrRhIn: a 7.482 Å, c 4.043 Å, volume per formula unit 65.3 Å³, Z–Rh distance 3.03 Å, energy of formation -56 kcal/mol
- SmRhIn: a 7.429 Å, c 3.990 Å, volume per formula unit 63.6 Å³, Z–Rh distance 3.00 Å, energy of formation -56 kcal/mol
- DyRhIn: a 7.405 Å, c 3.883 Å, volume per formula unit 61.5 Å³, Z–Rh distance 2.97 Å, energy of formation -58 kcal/mol
- HoRhIn: a 7.400 Å, c 3.859 Å, volume per formula unit 61.0 Å³, Z–Rh distance 2.96 Å, energy of formation -58 kcal/mol
- TmRhIn: a 7.383 Å, c 3.828 Å, volume per formula unit 60.2 Å³, Z–Rh distance 2.95 Å, energy of formation -57 kcal/mol


Isostructural RRhIn2, R = La, Ce, Pr, Nd, Sm, Eu and Gd, Cmcm (No. 63) (±0.05 eV per atom)

LaRhIn2: a 4.493 Å; b 10.275 Å; c 7.761 Å; formation energy from the elements −2.97 eV per formula unit. CeRhIn2: a 4.498 Å; b 10.084 Å; c 7.637 Å; formation energy from the elements −3.01 eV per formula unit. PrRhIn2: a 4.465 Å; b 10.115 Å; c 7.706 Å; formation energy from the elements −3.03 eV per formula unit. NdRhIn2: a 4.439 Å; b 10.106 Å; c 7.702 Å; formation energy from the elements −3.01 eV per formula unit. SmRhIn2: a 4.394 Å; b 10.106 Å; c 7.693 Å; formation energy from the elements −3.00 eV per formula unit. EuRhIn2: a 4.362 Å; b 10.472 Å; c 7.852 Å; formation energy from the elements −2.50 eV per formula unit. GdRhIn2: a 4.372 Å; b 10.142 Å; c 7.622 Å; formation energy from the elements −2.95 eV per formula unit.


Relaxed crystal structures (±1.2 kcal/mol per atom)

CaRhIn
Space group Pnma (No. 62), 12 atoms in the conventional cell
Cell: a = 7.227 Å, b = 4.318 Å, c = 8.220 Å
Ca ×4 at 0.4763 0.7500 0.6771; neighbours 5 Rh at 3.07–3.10 Å, 6 In at 3.27–3.35 Å, 6 Ca at 3.64–4.32 Å
In ×4 at 0.3486 0.7500 0.0665; neighbours 4 Rh at 2.71–2.74 Å, 2 In at 3.26 Å, 6 Ca at 3.27–3.35 Å
Rh ×4 at 0.2225 0.7500 0.3771; neighbours 4 In at 2.71–2.74 Å, 5 Ca at 3.07–3.10 Å
Volume 64.1 Å³ per formula unit, formation energy -37 kcal/mol

Tm4Si2S3O7
Space group I4_1/amd (No. 141), 128 atoms in the conventional cell, origin choice 2
Cell: a = 11.538 Å, c = 13.429 Å
Tm ×16 at 0.6717 0.4217 0.6250; neighbours 6 O at 2.32–2.50 Å, 3 S at 2.80–2.83 Å
Tm ×16 at 0.2642 0.7500 0.9089; neighbours 4 O at 2.24–3.15 Å, 5 S at 2.73–3.30 Å
Si ×16 at 0.1253 0.2500 0.6540; neighbours 4 O at 1.62–1.63 Å
S ×4 at 0.0000 0.2500 0.8750; neighbours 4 Tm at 2.80 Å
S ×4 at 0.0000 0.7500 0.6250; neighbours 4 Tm at 2.76 Å
S ×16 at 0.8535 0.0000 0.5000; neighbours 6 Tm at 2.73–3.30 Å
O ×8 at 0.5000 0.7500 0.1002; neighbours 2 Si at 1.62 Å, 2 Tm at 3.15 Å
O ×16 at 0.2659 0.7500 0.0760; neighbours 1 Si at 1.63 Å, 3 Tm at 2.24–2.35 Å
O ×32 at 0.6413 0.1262 0.7911; neighbours 1 Si at 1.62 Å, 3 Tm at 2.32–2.50 Å
Volume 223.5 Å³ per formula unit, formation energy -1188 kcal/mol

Ca2PdP4O8
Space group P1 (No. 1), 30 atoms in the conventional cell
Cell: a = 8.162 Å, b = 8.418 Å, c = 8.654 Å, α = 63.03 °, β = 63.94 °, γ = 62.15 °
Ca ×1 at 0.4463 0.8298 0.3611; neighbours 7 O at 2.25–2.91 Å
Ca ×1 at 0.9190 0.3810 0.3951; neighbours 7 O at 2.27–2.54 Å
Ca ×1 at 0.2960 0.3474 0.8534; neighbours 6 O at 2.25–2.68 Å
Ca ×1 at 0.4212 0.3473 0.3675; neighbours 7 O at 2.35–2.52 Å
P ×1 at 0.0652 0.7171 0.5502; neighbours 2 O at 1.50–1.52 Å, 1 Pd at 2.24 Å
P ×1 at 0.6787 0.0444 0.7176; neighbours 3 O at 1.51–1.74 Å
P ×1 at 0.6300 0.5612 0.7493; neighbours 2 O at 1.51–1.60 Å, 1 Pd at 2.23 Å
P ×1 at 0.6685 0.1408 0.0163; neighbours 3 O at 1.53–1.74 Å, 1 Pd at 2.32 Å
P ×1 at 0.6926 0.6336 0.0670; neighbours 2 O at 1.52 Å, 1 Pd at 2.28 Å
P ×1 at 0.1116 0.7055 0.0673; neighbours 2 O at 1.50–1.52 Å, 1 Pd at 2.27 Å
P ×1 at 0.9636 0.1697 0.1631; neighbours 2 O at 1.52 Å, 1 Pd at 2.21 Å
P ×1 at 0.1739 0.0693 0.6961; neighbours 2 O at 1.50–1.52 Å, 1 Pd at 2.24 Å
Pd ×1 at 0.9962 0.0264 0.9869; neighbours 4 P at 2.21–2.32 Å
Pd ×1 at 0.7778 0.7207 0.7593; neighbours 3 P at 2.23–2.28 Å
O ×1 at 0.4869 0.6365 0.1752; neighbours 1 P at 1.52 Å, 2 Ca at 2.40–2.60 Å
O ×1 at 0.5759 0.3820 0.9072; neighbours 2 P at 1.60–1.74 Å, 1 Ca at 2.68 Å
O ×1 at 0.8319 0.1366 0.6297; neighbours 1 P at 1.51 Å, 1 Ca at 2.27 Å
O ×1 at 0.1429 0.2615 0.5516; neighbours 1 P at 1.52 Å, 2 Ca at 2.33–2.35 Å
O ×1 at 0.1161 0.8856 0.4048; neighbours 1 P at 1.50 Å, 1 Ca at 2.39 Å
O ×1 at 0.1115 0.2415 0.1495; neighbours 1 P at 1.53 Å, 2 Ca at 2.33–2.44 Å
O ×1 at 0.1308 0.5644 0.2512; neighbours 1 P at 1.52 Å, 2 Ca at 2.41–2.52 Å
O ×1 at 0.5761 0.0761 0.9301; neighbours 2 P at 1.63–1.74 Å, 1 Ca at 2.44 Å
O ×1 at 0.2502 0.5504 0.5705; neighbours 1 P at 1.52 Å, 3 Ca at 2.34–2.91 Å
O ×1 at 0.4974 0.1721 0.6506; neighbours 1 P at 1.54 Å, 2 Ca at 2.35–2.40 Å
O ×1 at 0.6285 0.5588 0.5761; neighbours 1 P at 1.51 Å, 2 Ca at 2.42–2.51 Å
O ×1 at 0.5243 0.1252 0.2061; neighbours 1 P at 1.53 Å, 2 Ca at 2.45–2.47 Å
O ×1 at 0.7663 0.6683 0.1795; neighbours 1 P at 1.53 Å, 2 Ca at 2.45–2.48 Å
O ×1 at 0.1835 0.6116 0.9275; neighbours 1 P at 1.50 Å, 1 Ca at 2.25 Å
O ×1 at 0.7700 0.2679 0.2783; neighbours 1 P at 1.52 Å, 2 Ca at 2.43–2.54 Å
O ×1 at 0.3169 0.9171 0.6118; neighbours 1 P at 1.50 Å, 1 Ca at 2.25 Å
Volume 224.3 Å³ per formula unit, formation energy -776 kcal/mol

CsMo3O9
Space group C2/m (No. 12), 52 atoms in the conventional cell
Cell: a = 15.687 Å, b = 7.717 Å, c = 6.386 Å, β = 94.38 °
Cs ×4 at 0.1917 0.5000 0.3329; neighbours 14 O at 2.98–4.00 Å
Mo ×8 at 0.0539 0.2609 0.7727; neighbours 6 O at 1.68–2.26 Å
Mo ×4 at 0.3895 0.5000 0.8523; neighbours 6 O at 1.70–2.35 Å
O ×8 at 0.0751 0.2381 0.0956; neighbours 3 Mo at 1.94–2.26 Å, 1 Cs at 3.05 Å
O ×8 at 0.1576 0.2608 0.7225; neighbours 1 Mo at 1.68 Å, 2 Cs at 3.15–3.18 Å
O ×4 at 0.5000 0.2416 0.5000; neighbours 2 Mo at 1.88 Å, 2 Cs at 3.76 Å
O ×4 at 0.2070 0.0000 0.0426; neighbours 1 Mo at 1.70 Å, 1 Cs at 2.98 Å
O ×4 at 0.1347 0.0000 0.4122; neighbours 1 Mo at 1.70 Å, 3 Cs at 3.06–4.00 Å
O ×4 at 0.0354 0.5000 0.7952; neighbours 2 Mo at 1.88 Å, 2 Cs at 3.59–3.98 Å
O ×4 at 0.0365 0.0000 0.8140; neighbours 4 Mo at 2.05–2.35 Å
Volume 192.7 Å³ per formula unit, formation energy -625 kcal/mol

WTc2Al
Space group Fm-3m (No. 225), 16 atoms in the conventional cell
Cell: a = 6.138 Å
Al ×4 at 0.0000 0.5000 0.5000; neighbours 8 Tc at 2.66 Å, 6 W at 3.07 Å
Tc ×8 at 0.7500 0.2500 0.2500; neighbours 4 Al at 2.66 Å, 4 W at 2.66 Å, 6 Tc at 3.07 Å
W ×4 at 0.0000 0.5000 0.0000; neighbours 8 Tc at 2.66 Å, 6 Al at 3.07 Å
Volume 57.8 Å³ per formula unit, formation energy -27 kcal/mol

SnSe
Space group Pnma (No. 62), 8 atoms in the conventional cell
Cell: a = 11.423 Å, b = 4.115 Å, c = 4.476 Å
Sn ×4 at 0.6186 0.7500 0.8934; neighbours 6 Se at 2.74–3.44 Å
Se ×4 at 0.1441 0.2500 0.0159; neighbours 6 Sn at 2.74–3.44 Å
Volume 52.6 Å³ per formula unit, formation energy -23 kcal/mol

Be5Pd
Space group F-43m (No. 216), 24 atoms in the conventional cell
Cell: a = 5.962 Å
Be ×4 at 0.5000 0.5000 0.5000; neighbours 4 Pd at 2.58 Å
Be ×16 at 0.3748 0.8748 0.3748; neighbours 6 Be at 2.10 Å, 3 Pd at 2.47 Å
Pd ×4 at 0.2500 0.2500 0.2500; neighbours 16 Be at 2.47–2.58 Å
Volume 53.0 Å³ per formula unit, formation energy -45 kcal/mol

Zn2Cl5O2
Space group C2 (No. 5), 36 atoms in the conventional cell
Cell: a = 7.488 Å, b = 10.337 Å, c = 11.580 Å, β = 107.56 °
Zn ×4 at 0.5944 0.7824 0.6673; neighbours 4 Cl at 2.27–2.28 Å
Zn ×4 at 0.0898 0.0127 0.1703; neighbours 4 Cl at 2.26–2.29 Å
Cl ×4 at 0.8673 0.8801 0.6679; neighbours 2 Zn at 2.26 Å
Cl ×4 at 0.3603 0.6589 0.1626; neighbours 2 Zn at 2.27 Å
Cl ×4 at 0.3937 0.9467 0.6729; neighbours 1 Zn at 2.28 Å
Cl ×4 at 0.3755 0.0989 0.1800; neighbours 1 Zn at 2.29 Å
Cl ×2 at 0.5000 0.6558 0.5000; neighbours 2 Zn at 2.27 Å
Cl ×2 at 0.5000 0.3880 0.0000; neighbours 2 Zn at 2.28 Å
O ×4 at 0.5803 0.1744 0.5307; neighbours 1 O at 1.20 Å
O ×4 at 0.4213 0.8821 0.9628; neighbours 1 O at 1.23 Å
Volume 213.6 Å³ per formula unit, formation energy -179 kcal/mol


FeRh2In polymorphs (±0.6 kcal/mol)

1) Fm-3m, 58.5 Å³ per formula unit, relative energy 0.0 kcal/mol
   In: 8 Rh at 2.67 Å, 6 Fe at 3.08 Å
   Fe: 8 Rh at 2.67 Å, 6 In at 3.08 Å
   Rh: 4 Fe at 2.67 Å, 4 In at 2.67 Å, 6 Rh at 3.08 Å

2) P4/mmm, 58.7 Å³ per formula unit, relative energy 3.4 kcal/mol
   In: 8 Rh at 2.67 Å, 4 Fe at 3.06 Å, 2 In at 3.12 Å
   Fe: 8 Rh at 2.67 Å, 4 In at 3.06 Å, 2 Fe at 3.12 Å
   Rh: 4 Fe at 2.67 Å, 4 In at 2.67 Å, 6 Rh at 3.06–3.12 Å


Isostructural ZRhIn, Z = La, Ce, Nd, Gd, Tb and Er, P-62m (No. 189) (±1.2 kcal/mol per atom)

LaRhIn: a 7.553 Å; c 4.116 Å; Z–Rh distance 3.07 Å; formation energy -53 kcal/mol. CeRhIn: a 7.529 Å; c 4.005 Å; Z–Rh distance 3.03 Å; formation energy -57 kcal/mol. NdRhIn: a 7.463 Å; c 4.024 Å; Z–Rh distance 3.02 Å; formation energy -56 kcal/mol. GdRhIn: a 7.426 Å; c 3.940 Å; Z–Rh distance 2.99 Å; formation energy -56 kcal/mol. TbRhIn: a 7.411 Å; c 3.909 Å; Z–Rh distance 2.98 Å; formation energy -57 kcal/mol. ErRhIn: a 7.388 Å; c 3.845 Å; Z–Rh distance 2.95 Å; formation energy -58 kcal/mol.


Relaxed crystal structure (±3 kJ/mol per atom)

### K2NaRhF6
Space group Fm-3m (No. 225), 40 atoms in the conventional cell
Cell: a = 8.286 Å
K ×8; neighbours 12 F at 2.93 Å
Na ×4; neighbours 6 F at 2.18 Å
Rh ×4; neighbours 6 F at 1.96 Å
F ×24; neighbours 1 Rh at 1.96 Å, 1 Na at 2.18 Å, 4 K at 2.93 Å
Volume 142.2 Å³ per formula unit, formation energy -2507 kJ/mol
Same arrangement of atoms: Sr2LaTaO6, Cs2NaUBr6, K2GaAuBr6, K2ScAuBr6


K3RhF6 polymorphs (±6 kJ/mol)

1) R-3m, 255.9 Å³ per formula unit, energy above the lowest 55.6 kJ/mol; a = 10.291 Å, c = 8.373 Å
   K (0.833, 0.667, 0.167): 6 F at 2.60–2.77 Å
   Rh (0.333, 0.667, 0.667): 6 F at 1.98 Å
   F (0.479, 0.240, 0.459): 1 Rh at 1.98 Å, 3 K at 2.60–2.77 Å

2) Fm-3m, 168.6 Å³ per formula unit, energy above the lowest 0.0 kJ/mol; a = 8.769 Å
   K (0.750, 0.250, 0.250): 12 F at 3.11 Å
   K (0.000, 0.000, 0.000): 6 F at 2.43 Å
   Rh (0.000, 0.000, 0.500): 6 F at 1.96 Å
   F (0.000, 0.000, 0.723): 1 Rh at 1.96 Å, 5 K at 2.43–3.11 Å

3) R-3m, 257.5 Å³ per formula unit, energy above the lowest 55.7 kJ/mol; a = 10.271 Å, c = 8.452 Å
   K (0.167, 0.333, 0.833): 6 F at 2.60–2.79 Å
   Rh (0.667, 0.333, 0.333): 6 F at 1.98 Å
   F (0.479, 0.240, 0.459): 1 Rh at 1.98 Å, 3 K at 2.60–2.79 Å


LaRh2Ni3 polymorphs (±4 kJ/mol)

a) P6/mmm, 92.4 Å³ per formula unit, relative energy 45.5 kJ/mol
   La: 6 Rh at 2.93 Å, 12 Ni at 3.28 Å, 8 La at 4.16–5.07 Å
   Ni: 4 Ni at 2.53 Å, 4 Rh at 2.54 Å, 4 La at 3.28 Å
   Rh: 6 Ni at 2.54 Å, 3 Rh at 2.93 Å, 3 La at 2.93 Å
b) Cmmm, 91.9 Å³ per formula unit, relative energy 0.0 kJ/mol
   La: 10 Ni at 2.97–3.31 Å, 8 Rh at 3.24 Å, 6 La at 4.01–5.08 Å
   Ni: 5 Ni at 2.43–3.09 Å, 4 Rh at 2.53 Å, 3 La at 2.97 Å
   Ni: 4 Ni at 2.43 Å, 4 Rh at 2.54 Å, 4 La at 3.31 Å
   Rh: 6 Ni at 2.53 Å, 2 Rh at 2.64 Å, 4 La at 3.24 Å